Relaxed crystal structures (computed, machine-learned potential, ±1.2 kcal/mol per atom)

La2H22N6S6O23
Space group C2/c (No. 15), 236 atoms in the conventional cell
Cell: a = 20.116 Å, b = 9.182 Å, c = 14.021 Å, β = 114.38 °
La ×8 at 0.7736 0.0337 0.6093; neighbours 10 O at 2.51–3.23 Å
H ×8 at 0.9332 0.5768 0.5911; neighbours 1 N at 1.02 Å
H ×8 at 0.5610 0.5257 0.7353; neighbours 1 O at 0.98 Å
H ×8 at 0.5843 0.8847 0.7671; neighbours 1 N at 1.02 Å
H ×8 at 0.8885 0.6633 0.6513; neighbours 1 N at 1.02 Å
H ×8 at 0.9728 0.8341 0.6933; neighbours 1 O at 0.97 Å
H ×8 at 0.5889 0.4364 0.5212; neighbours 1 N at 1.02 Å
H ×8 at 0.5249 0.3203 0.5223; neighbours 1 N at 1.02 Å
H ×8 at 0.7958 0.7348 0.7218; neighbours 1 O at 0.97 Å
H ×8 at 0.8627 0.8193 0.7970; neighbours 1 O at 0.97 Å
H ×8 at 0.9053 0.1363 0.8198; neighbours 1 O at 0.97 Å
H ×8 at 0.8987 0.4285 0.8371; neighbours 1 N at 1.02 Å
S ×8 at 0.8707 0.7680 0.5009; neighbours 3 O at 1.45 Å, 1 N at 1.64 Å
S ×8 at 0.8917 0.2859 0.5179; neighbours 3 O at 1.44–1.46 Å, 1 N at 1.65 Å
S ×8 at 0.7989 0.4315 0.6892; neighbours 3 O at 1.45 Å, 1 N at 1.63 Å
N ×8 at 0.6140 0.9490 0.7397; neighbours 2 H at 1.02 Å, 1 S at 1.63 Å
N ×8 at 0.9181 0.6763 0.6077; neighbours 2 H at 1.02 Å, 1 S at 1.64 Å
N ×8 at 0.5794 0.3357 0.5435; neighbours 2 H at 1.02 Å, 1 S at 1.65 Å
O ×8 at 0.8592 0.9083 0.5406; neighbours 1 S at 1.46 Å, 1 La at 2.57 Å
O ×8 at 0.8324 0.2120 0.5324; neighbours 1 S at 1.46 Å, 2 La at 2.51–3.23 Å
O ×8 at 0.9515 0.3307 0.6133; neighbours 1 S at 1.44 Å
O ×8 at 0.6035 0.5854 0.7449; neighbours 2 H at 0.97 Å, 1 La at 2.52 Å
O ×8 at 0.7896 0.4849 0.5872; neighbours 1 S at 1.45 Å, 1 La at 2.52 Å
O ×4 at 0.5000 0.4011 0.7500; neighbours 2 H at 0.97 Å
O ×8 at 0.6980 0.8036 0.5617; neighbours 1 S at 1.45 Å, 1 La at 2.53 Å
O ×8 at 0.6375 0.0929 0.5553; neighbours 1 S at 1.46 Å, 1 La at 2.58 Å
O ×8 at 0.5816 0.7214 0.5531; neighbours 1 S at 1.45 Å
O ×8 at 0.7755 0.2808 0.6869; neighbours 1 S at 1.46 Å, 1 La at 2.51 Å
O ×8 at 0.8323 0.8046 0.7228; neighbours 2 H at 0.97 Å, 1 La at 2.61 Å
O ×8 at 0.7634 0.5250 0.7380; neighbours 1 S at 1.46 Å, 1 La at 2.54 Å
Volume 589.7 Å³ per formula unit, formation energy -1730 kcal/mol

TbH3O3
Space group P6_3/m (No. 176), 14 atoms in the conventional cell
Cell: a = 6.278 Å, c = 3.568 Å
Tb ×2 at 0.3333 0.6667 0.2500; neighbours 9 O at 2.42–2.45 Å
H ×6 at 0.8614 0.1372 0.2500; neighbours 1 O at 0.96 Å
O ×6 at 0.6047 0.6889 0.7500; neighbours 1 H at 0.96 Å, 3 Tb at 2.42–2.45 Å
Volume 60.9 Å³ per formula unit, formation energy -347 kcal/mol